Crystal structures (computed, ±3 kJ/mol per atom)

CoPO4
Space group P2_1/c (No. 14), 24 atoms in the conventional cell
Cell: a = 5.123 Å, b = 8.808 Å, c = 7.966 Å, β = 117.03 °
Co ×4; neighbours 4 O at 1.81–1.90 Å
P ×4; neighbours 4 O at 1.53–1.54 Å
O ×4; neighbours 1 P at 1.53 Å, 1 Co at 1.84 Å
O ×4; neighbours 1 P at 1.54 Å, 1 Co at 1.90 Å
O ×4; neighbours 1 P at 1.53 Å, 1 Co at 1.85 Å
O ×4; neighbours 1 P at 1.54 Å, 1 Co at 1.81 Å
Volume 80.1 Å³ per formula unit, formation energy −1088 kJ/mol

CoPO4
Space group Cmcm (No. 63), 24 atoms in the conventional cell
Cell: a = 5.226 Å, b = 7.652 Å, c = 6.296 Å
Co ×4; neighbours 6 O at 1.85–2.09 Å
P ×4; neighbours 4 O at 1.52–1.55 Å
O ×8; neighbours 1 P at 1.55 Å, 2 Co at 2.09 Å
O ×8; neighbours 1 P at 1.52 Å, 1 Co at 1.85 Å
Volume 62.9 Å³ per formula unit, formation energy −1122 kJ/mol

CoPO4
Space group Pna2_1 (No. 33), 24 atoms in the conventional cell
Cell: a = 10.213 Å, b = 5.033 Å, c = 6.668 Å
Co ×4; neighbours 4 O at 1.83 Å
P ×4; neighbours 4 O at 1.53 Å
O ×4; neighbours 1 P at 1.53 Å, 1 Co at 1.83 Å
O ×4; neighbours 1 P at 1.53 Å, 1 Co at 1.84 Å
O ×4; neighbours 1 P at 1.53 Å, 1 Co at 1.84 Å
O ×4; neighbours 1 P at 1.53 Å, 1 Co at 1.84 Å
Volume 85.7 Å³ per formula unit, formation energy −1091 kJ/mol

Co3P4O15
Space group Pna2_1 (No. 33), 88 atoms in the conventional cell
Cell: a = 18.430 Å, b = 10.297 Å, c = 6.146 Å
Co ×4; neighbours 6 O at 1.88–2.36 Å
Co ×4; neighbours 6 O at 1.88–2.28 Å
Co ×4; neighbours 5 O at 1.86–2.01 Å
P ×4; neighbours 4 O at 1.50–1.57 Å
P ×4; neighbours 4 O at 1.50–1.59 Å
P ×4; neighbours 4 O at 1.51–1.57 Å
P ×4; neighbours 4 O at 1.51–1.57 Å
O ×4; neighbours 1 P at 1.56 Å
O ×4; neighbours 2 P at 1.57–1.59 Å
O ×4; neighbours 1 P at 1.50 Å, 1 Co at 2.01 Å
O ×4; neighbours 1 P at 1.51 Å, 1 Co at 1.90 Å
O ×4; neighbours 1 P at 1.50 Å, 1 Co at 1.93 Å
O ×4; neighbours 1 P at 1.54 Å, 1 Co at 1.86 Å
O ×4; neighbours 1 P at 1.51 Å, 1 Co at 1.88 Å
O ×4; neighbours 1 P at 1.50 Å, 1 Co at 1.95 Å
O ×4; neighbours 1 P at 1.52 Å, 1 Co at 1.89 Å
O ×4; neighbours 1 P at 1.51 Å, 1 Co at 1.88 Å
O ×4; neighbours 1 P at 1.51 Å, 1 Co at 1.88 Å
O ×4; neighbours 1 P at 1.57 Å, 2 Co at 1.93–2.08 Å
O ×4; neighbours 1 P at 1.56 Å, 2 Co at 1.99–2.28 Å
O ×4; neighbours 1 P at 1.57 Å, 2 Co at 2.01–2.11 Å
O ×4; neighbours 1 P at 1.55 Å, 2 Co at 1.91–2.36 Å
Volume 291.6 Å³ per formula unit, formation energy −3878 kJ/mol

* * *

### Co3P2O10
Space group P2_1 (No. 4), 30 atoms in the conventional cell
Cell: a = 7.213 Å, b = 7.198 Å, c = 7.249 Å, β = 117.20 °
Co ×2 at 0.3023 0.7980 0.0660; neighbours 5 O at 1.77–2.07 Å
Co ×2 at 0.7542 0.7212 0.5198; neighbours 6 O at 1.81–2.16 Å
Co ×2 at 0.2327 0.5059 0.7458; neighbours 6 O at 1.67–2.12 Å
P ×2 at 0.0120 0.6077 0.2534; neighbours 4 O at 1.50–1.57 Å
P ×2 at 0.5191 0.8878 0.7664; neighbours 4 O at 1.50–1.55 Å
O ×2 at 0.8992 0.4830 0.0675; neighbours 1 P at 1.51 Å, 1 Co at 1.88 Å
O ×2 at 0.3962 0.0098 0.5764; neighbours 1 P at 1.53 Å, 1 Co at 1.81 Å
O ×2 at 0.8774 0.9767 0.5534; neighbours 1 P at 1.57 Å, 2 Co at 1.95–2.01 Å
O ×2 at 0.3630 0.5227 0.0491; neighbours 1 P at 1.55 Å, 2 Co at 1.96–2.04 Å
O ×2 at 0.1708 0.7299 0.2333; neighbours 1 P at 1.50 Å, 1 Co at 1.91 Å
O ×2 at 0.6692 0.7658 0.7308; neighbours 1 P at 1.50 Å, 1 Co at 1.92 Å
O ×2 at 0.1386 0.2278 0.7005; neighbours 1 P at 1.54 Å, 2 Co at 2.07–2.09 Å
O ×2 at 0.6306 0.2734 0.1820; neighbours 1 P at 1.53 Å, 2 Co at 2.07–2.12 Å
O ×2 at 0.9861 0.1046 0.2759; neighbours 2 Co at 1.67–1.97 Å
O ×2 at 0.4587 0.3856 0.7408; neighbours 3 Co at 1.77–2.16 Å
Volume 167.4 Å³ per formula unit, formation energy -2392 kJ/mol

---

### CoP2O6
Space group C2/c (No. 15), 72 atoms in the conventional cell
Cell: a = 11.707 Å, b = 8.261 Å, c = 9.917 Å, β = 118.68 °
Co ×4 at 0.0000 0.4465 0.7500; neighbours 6 O at 2.01–2.14 Å
Co ×4 at 0.2500 0.2500 0.0000; neighbours 6 O at 2.02–2.11 Å
P ×8 at 0.5113 0.2628 0.9779; neighbours 4 O at 1.46–1.60 Å
P ×8 at 0.3041 0.5069 0.8023; neighbours 4 O at 1.46–1.59 Å
O ×8 at 0.0351 0.6207 0.9071; neighbours 1 P at 1.46 Å, 1 Co at 2.01 Å
O ×8 at 0.4526 0.2418 0.0828; neighbours 1 P at 1.51 Å, 2 Co at 2.11–2.14 Å
O ×8 at 0.4253 0.3908 0.8481; neighbours 2 P at 1.59 Å
O ×8 at 0.2682 0.5753 0.6509; neighbours 1 P at 1.46 Å, 1 Co at 2.02 Å
O ×8 at 0.2016 0.4161 0.8211; neighbours 1 P at 1.50 Å, 2 Co at 2.09–2.13 Å
O ×8 at 0.3553 0.6421 0.9325; neighbours 2 P at 1.59 Å
Volume 105.2 Å³ per formula unit, formation energy -1964 kJ/mol

---

### CoP4O12
Space group Pbcn (No. 60), 68 atoms in the conventional cell
Cell: a = 12.417 Å, b = 8.166 Å, c = 8.369 Å
Co ×4 at 0.5000 0.3586 0.2500; neighbours 6 O at 1.82–1.87 Å
P ×8 at 0.6507 0.4579 0.9858; neighbours 4 O at 1.51–1.57 Å
P ×8 at 0.8557 0.6857 0.5030; neighbours 4 O at 1.45–1.62 Å
O ×8 at 0.9472 0.7007 0.3827; neighbours 1 P at 1.52 Å, 1 Co at 1.82 Å
O ×8 at 0.1258 0.5909 0.8536; neighbours 1 P at 1.45 Å
O ×8 at 0.3739 0.3518 0.3713; neighbours 1 P at 1.51 Å, 1 Co at 1.87 Å
O ×8 at 0.0604 0.9685 0.6337; neighbours 1 P at 1.51 Å, 1 Co at 1.87 Å
O ×8 at 0.2477 0.3809 0.5956; neighbours 2 P at 1.57–1.62 Å
O ×8 at 0.3148 0.6323 0.4586; neighbours 2 P at 1.56–1.60 Å
Volume 212.1 Å³ per formula unit, formation energy -3306 kJ/mol